Lowest-energy products of mixtures of solids, 0 K (calculated, machine-learned potential)

2 HCl + Mn -> H2 + MnCl2
Formation energies (kcal/mol): HCl -28.6; Mn 0.0; H2 0.0; MnCl2 -118.1.
ΔE = 1×(0.0) + 1×(-118.1) − 2×(-28.6) − 1×(0.0) ≈ -61 ± 6 kcal/mol

BeO + Ce2O3: no products of lower energy found

---

BiBr3 + MnBr2: no products of lower energy found
MnO2 + Al2O3: no products of lower energy found
ZrBr4 + NdBr3: no products of lower energy found
ErF3 + Sn: no products of lower energy found

---

4 Al2O3 + 12 Ca → 3 CaAl2 + 7 CaO + Ca2Al2O5   -971 ± 60 kJ/mol
2 PbO + Pu → 2 Pb + PuO2   -609 ± 10 kJ/mol
Rb2O + Ag2O → 2 RbAgO   -146 ± 10 kJ/mol
LaN + Lu → La + LuN   -114 ± 20 kJ/mol
SnSe2 + Rb2Se → Rb2SnSe3   -127 ± 17 kJ/mol
BeBr2 + PmBr3: no products of lower energy found
TlF3 + Ga → Tl + GaF3   -401 ± 10 kJ/mol
2 Cr2O3 + 3 Hf → 4 Cr + 3 HfO2   -1100 ± 20 kJ/mol